## Relaxed crystal structure (computed, ±0.05 eV per atom)

Mg2Cd
Space group Cmcm (No. 63), 12 atoms in the conventional cell
Cell: a = 9.240 Å, b = 5.358 Å, c = 5.129 Å
Mg ×8 at 0.3364 0.8225 0.2500
Cd ×4 at 0.5000 0.3233 0.2500
Volume 63.5 Å³ per formula unit, formation energy -0.18 eV per formula unit